# Relaxed crystal structures (calculated, from a machine-learned potential, ±1.2 kcal/mol per atom)

### Ca2B5ClO10
Space group P1 (No. 1), 18 atoms in the conventional cell
Cell: a = 6.216 Å, b = 6.373 Å, c = 6.389 Å, α = 79.55 °, β = 61.67 °, γ = 62.75 °
Ca ×1 at 0.9866 0.0534 0.0007; neighbours 7 O at 2.36–2.63 Å, 1 Cl at 3.07 Å
Ca ×1 at 0.6618 0.4495 0.5454; neighbours 7 O at 2.32–2.88 Å, 2 Cl at 3.15–3.38 Å
B ×1 at 0.3491 0.1231 0.5158; neighbours 4 O at 1.45–1.48 Å
B ×1 at 0.6997 0.9024 0.6581; neighbours 4 O at 1.44–1.51 Å
B ×1 at 0.1096 0.9590 0.4349; neighbours 4 O at 1.44–1.49 Å
B ×1 at 0.4948 0.0011 0.1014; neighbours 3 O at 1.36 Å
B ×1 at 0.1287 0.5691 0.5807; neighbours 3 O at 1.36 Å
Cl ×1 at 0.1188 0.5279 0.0799; neighbours 1 O at 1.67 Å, 3 Ca at 3.07–3.38 Å
O ×1 at 0.8855 0.4359 0.1334; neighbours 1 Cl at 1.67 Å, 2 Ca at 2.32–2.43 Å
O ×1 at 0.3152 0.3469 0.5814; neighbours 2 B at 1.36–1.45 Å, 1 Ca at 2.43 Å
O ×1 at 0.5430 0.0684 0.2599; neighbours 2 B at 1.36–1.48 Å, 1 Ca at 2.42 Å
O ×1 at 0.0881 0.1440 0.5590; neighbours 2 B at 1.45 Å, 2 Ca at 2.50–2.60 Å
O ×1 at 0.4481 0.9421 0.6669; neighbours 2 B at 1.44–1.47 Å, 2 Ca at 2.48–2.88 Å
O ×1 at 0.6736 0.9951 0.8706; neighbours 2 B at 1.36–1.49 Å, 1 Ca at 2.63 Å
O ×1 at 0.8639 0.6384 0.6376; neighbours 2 B at 1.36–1.51 Å, 1 Ca at 2.39 Å
O ×1 at 0.8482 0.0124 0.4583; neighbours 2 B at 1.44–1.46 Å, 2 Ca at 2.53–2.63 Å
O ×1 at 0.2814 0.9495 0.1741; neighbours 2 B at 1.36–1.49 Å, 1 Ca at 2.36 Å
O ×1 at 0.2334 0.7301 0.5255; neighbours 2 B at 1.37–1.46 Å, 1 Ca at 2.49 Å
Volume 197.9 Å³ per formula unit, formation energy -1137 kcal/mol

### Ca3B5Cl2O21
Space group P1 (No. 1), 62 atoms in the conventional cell
Cell: a = 6.958 Å, b = 8.661 Å, c = 13.993 Å, α = 90.02 °, β = 90.09 °, γ = 90.00 °
Ca: neighbours 8 to 10 O at 2.28–3.14 Å, 0 to 1 Cl at 2.57–3.51 Å
B: neighbours 3 to 4 O at 1.36–1.48 Å
Cl: neighbours 1 Ca at 2.57–3.51 Å, 0 to 1 O at 1.64 Å
O: neighbours 0 to 2 B at 1.36–1.48 Å, 0 to 3 Ca at 2.28–3.14 Å, 0 to 2 O at 1.20–1.56 Å, 0 to 1 Cl at 1.64 Å
Volume 421.6 Å³ per formula unit, formation energy -1147 kcal/mol

### CaCoH5BP2O11
Space group P-1 (No. 2), 42 atoms in the conventional cell
Cell: a = 6.541 Å, b = 7.811 Å, c = 8.805 Å, α = 69.23 °, β = 83.70 °, γ = 74.24 °
Ca ×2 at 0.9174 0.4492 0.8415; neighbours 6 O at 2.33–2.40 Å
Co ×2 at 0.6767 0.3243 0.5965; neighbours 6 O at 2.02–2.14 Å
B ×2 at 0.5384 0.9817 0.2087; neighbours 4 O at 1.45–1.48 Å
P ×2 at 0.4381 0.2891 0.9342; neighbours 4 O at 1.50–1.56 Å
P ×2 at 0.7937 0.7370 0.4513; neighbours 4 O at 1.52–1.58 Å
H ×2 at 0.7331 0.9468 0.6791; neighbours 1 O at 0.98 Å
H ×2 at 0.7209 0.1433 0.3792; neighbours 1 O at 0.97 Å
H ×2 at 0.9199 0.2238 0.3788; neighbours 1 O at 0.98 Å
H ×2 at 0.8386 0.1344 0.1134; neighbours 1 O at 0.96 Å
H ×2 at 0.0879 0.0693 0.1191; neighbours 1 O at 0.97 Å
O ×2 at 0.2407 0.4340 0.9522; neighbours 1 P at 1.50 Å, 2 Ca at 2.33–2.38 Å
O ×2 at 0.6072 0.3664 0.8194; neighbours 1 P at 1.51 Å, 1 Co at 2.09 Å, 1 Ca at 2.34 Å
O ×2 at 0.6374 0.8504 0.1226; neighbours 1 B at 1.46 Å, 1 P at 1.55 Å
O ×2 at 0.5414 0.1750 0.1045; neighbours 1 B at 1.47 Å, 1 P at 1.56 Å
O ×2 at 0.8321 0.7407 0.6176; neighbours 1 P at 1.52 Å, 1 Ca at 2.40 Å
O ×2 at 0.0025 0.6863 0.3621; neighbours 1 P at 1.53 Å, 1 Co at 2.14 Å, 1 Ca at 2.33 Å
O ×2 at 0.6479 0.6092 0.4613; neighbours 1 P at 1.53 Å, 2 Co at 2.09–2.12 Å
O ×2 at 0.6720 0.9444 0.3477; neighbours 1 B at 1.48 Å, 1 P at 1.58 Å
O ×2 at 0.6742 0.0380 0.7354; neighbours 1 H at 0.98 Å, 1 B at 1.45 Å, 1 Co at 2.14 Å
O ×2 at 0.7680 0.2395 0.4020; neighbours 2 H at 0.97 Å, 1 Co at 2.02 Å
O ×2 at 0.9677 0.1724 0.0705; neighbours 2 H at 0.96 Å, 1 Ca at 2.35 Å
Volume 202.4 Å³ per formula unit, formation energy -1032 kcal/mol

### Ca2CuH12B2O12
Space group P-1 (No. 2), 29 atoms in the conventional cell
Cell: a = 5.637 Å, b = 5.708 Å, c = 7.996 Å, α = 83.22 °, β = 70.86 °, γ = 89.11 °
Ca ×2 at 0.2222 0.4955 0.7622; neighbours 8 O at 2.38–2.77 Å
Cu ×1 at 0.0000 0.0000 0.0000; neighbours 4 O at 1.93–1.95 Å
B ×2 at 0.7496 0.7177 0.5899; neighbours 4 O at 1.46 Å
H ×2 at 0.5165 0.0025 0.6182; neighbours 1 O at 0.96 Å
H ×2 at 0.9506 0.9546 0.3721; neighbours 1 O at 0.98 Å
H ×2 at 0.5575 0.9375 0.1020; neighbours 1 O at 0.96 Å
H ×2 at 0.7945 0.7703 0.8246; neighbours 1 O at 0.98 Å
H ×2 at 0.3050 0.7088 0.0394; neighbours 1 O at 0.96 Å
H ×2 at 0.1943 0.6344 0.3791; neighbours 1 O at 0.97 Å
O ×2 at 0.5085 0.8344 0.6491; neighbours 1 H at 0.96 Å, 1 B at 1.46 Å, 1 Ca at 2.43 Å
O ×2 at 0.9039 0.7566 0.7022; neighbours 1 H at 0.98 Å, 1 B at 1.48 Å, 1 Ca at 2.45 Å
O ×2 at 0.8969 0.7887 0.4023; neighbours 1 H at 0.98 Å, 1 B at 1.47 Å, 1 Ca at 2.44 Å
O ×2 at 0.6838 0.8260 0.0533; neighbours 1 H at 0.96 Å, 1 Cu at 1.95 Å, 1 Ca at 2.38 Å
O ×2 at 0.1462 0.6941 0.0200; neighbours 1 H at 0.96 Å, 1 Cu at 1.93 Å, 2 Ca at 2.38–2.40 Å
O ×2 at 0.3248 0.5313 0.3970; neighbours 1 H at 0.97 Å, 1 B at 1.47 Å, 2 Ca at 2.46–2.77 Å
Volume 241.3 Å³ per formula unit, formation energy -1166 kcal/mol

### Sr2CaCu6B6O18
Space group C2 (No. 5), 132 atoms in the conventional cell
Cell: a = 11.075 Å, b = 8.922 Å, c = 15.804 Å, β = 91.67 °
Sr ×4 at 0.8309 0.8333 0.6693; neighbours 8 O at 2.57–2.64 Å
Sr ×2 at 0.5000 0.8334 0.0000; neighbours 8 O at 2.56–2.65 Å
Sr ×2 at 0.0000 0.8339 0.5000; neighbours 8 O at 2.56–2.67 Å
Ca ×4 at 0.3341 0.8336 0.1650; neighbours 8 O at 2.47–2.62 Å
Cu ×4 at 0.6842 0.2184 0.7018; neighbours 4 O at 1.91–1.95 Å
Cu ×4 at 0.5232 0.7198 0.3604; neighbours 4 O at 1.92–1.95 Å
Cu ×4 at 0.8531 0.7192 0.0307; neighbours 4 O at 1.92–1.94 Å
Cu ×4 at 0.6748 0.9483 0.4403; neighbours 4 O at 1.92–1.94 Å
Cu ×4 at 0.0083 0.9470 0.1070; neighbours 4 O at 1.92–1.94 Å
Cu ×4 at 0.3394 0.9472 0.7767; neighbours 4 O at 1.92–1.94 Å
B ×4 at 0.8853 0.0402 0.3168; neighbours 3 O at 1.36–1.38 Å
B ×4 at 0.7163 0.5394 0.9874; neighbours 3 O at 1.36–1.38 Å
B ×4 at 0.5473 0.0380 0.6590; neighbours 3 O at 1.36 Å
B ×4 at 0.7763 0.1286 0.5193; neighbours 3 O at 1.36 Å
B ×4 at 0.6126 0.6268 0.1830; neighbours 3 O at 1.36–1.38 Å
B ×4 at 0.9440 0.6270 0.8528; neighbours 3 O at 1.36–1.38 Å
O ×4 at 0.9904 0.0073 0.3620; neighbours 1 B at 1.38 Å, 1 Cu at 1.93 Å, 2 Sr at 2.58–2.67 Å
O ×4 at 0.8211 0.5058 0.0326; neighbours 1 B at 1.38 Å, 1 Cu at 1.94 Å, 1 Sr at 2.57 Å, 1 Ca at 2.60 Å
O ×4 at 0.6522 0.0041 0.7040; neighbours 1 B at 1.38 Å, 1 Cu at 1.95 Å, 1 Ca at 2.57 Å, 1 Sr at 2.57 Å
O ×4 at 0.6849 0.1619 0.4612; neighbours 1 B at 1.38 Å, 1 Cu at 1.94 Å, 2 Sr at 2.57–2.65 Å
O ×4 at 0.5162 0.6603 0.1293; neighbours 1 B at 1.38 Å, 1 Cu at 1.94 Å, 1 Sr at 2.56 Å, 1 Ca at 2.62 Å
O ×4 at 0.8471 0.6604 0.7994; neighbours 1 B at 1.38 Å, 1 Cu at 1.94 Å, 1 Sr at 2.57 Å, 1 Ca at 2.61 Å
O ×4 at 0.9667 0.6877 0.3602; neighbours 1 B at 1.38 Å, 1 Cu at 1.93 Å, 2 Sr at 2.58–2.64 Å
O ×4 at 0.7979 0.1892 0.0326; neighbours 1 B at 1.38 Å, 1 Cu at 1.94 Å, 1 Ca at 2.48 Å, 1 Sr at 2.65 Å
O ×4 at 0.6289 0.6900 0.7030; neighbours 1 B at 1.38 Å, 1 Cu at 1.95 Å, 1 Ca at 2.47 Å, 1 Sr at 2.64 Å
O ×4 at 0.6960 0.4783 0.4757; neighbours 1 B at 1.38 Å, 1 Cu at 1.94 Å, 2 Sr at 2.56–2.64 Å
O ×4 at 0.5241 0.9773 0.1452; neighbours 1 B at 1.38 Å, 1 Cu at 1.94 Å, 1 Ca at 2.49 Å, 1 Sr at 2.64 Å
O ×4 at 0.8552 0.9773 0.8150; neighbours 1 B at 1.38 Å, 1 Cu at 1.94 Å, 1 Ca at 2.49 Å, 1 Sr at 2.64 Å
O ×4 at 0.8009 0.9336 0.2970; neighbours 1 B at 1.36 Å, 2 Cu at 1.92 Å
O ×4 at 0.6314 0.4335 0.9672; neighbours 1 B at 1.36 Å, 2 Cu at 1.92 Å
O ×4 at 0.4617 0.9336 0.6376; neighbours 1 B at 1.36 Å, 2 Cu at 1.92 Å
O ×4 at 0.3312 0.7340 0.5697; neighbours 1 B at 1.36 Å, 2 Cu at 1.92 Å
O ×4 at 0.6682 0.7326 0.2328; neighbours 1 B at 1.36 Å, 2 Cu at 1.91 Å
O ×4 at 0.0004 0.7327 0.9020; neighbours 1 B at 1.36 Å, 2 Cu at 1.92 Å
Volume 390.3 Å³ per formula unit, formation energy -1682 kcal/mol

### Ca3Er3BGe2O13
Space group C2 (No. 5), 44 atoms in the conventional cell
Cell: a = 10.331 Å, b = 10.398 Å, c = 7.323 Å, β = 134.81 °
Ca ×4 at 0.2688 0.5016 0.5386; neighbours 7 O at 2.31–2.45 Å
Ca ×2 at 0.0000 0.2315 0.0000; neighbours 7 O at 2.34–2.49 Å
Er ×4 at 0.7259 0.5022 0.9997; neighbours 7 O at 2.26–2.38 Å
Er ×2 at 0.0000 0.7738 0.0000; neighbours 7 O at 2.27–2.34 Å
Ge ×2 at 0.0000 0.7459 0.5000; neighbours 4 O at 1.74–1.76 Å
Ge ×2 at 0.0000 0.2471 0.5000; neighbours 4 O at 1.76–1.78 Å
B ×2 at 0.0000 0.5036 0.0000; neighbours 4 O at 1.46–1.49 Å
O ×2 at 0.0000 0.9919 0.0000; neighbours 3 Er at 2.27–2.34 Å, 3 Ca at 2.40–2.49 Å
O ×4 at 0.9925 0.4244 0.1576; neighbours 1 B at 1.46 Å, 1 Er at 2.26 Å, 2 Ca at 2.31–2.34 Å
O ×4 at 0.8367 0.5883 0.8420; neighbours 1 B at 1.49 Å, 2 Er at 2.27–2.30 Å, 1 Ca at 2.34 Å
O ×4 at 0.0052 0.1485 0.7009; neighbours 1 Ge at 1.76 Å, 1 Er at 2.30 Å, 2 Ca at 2.37–2.39 Å
O ×4 at 0.8015 0.3459 0.2963; neighbours 1 Ge at 1.78 Å, 2 Er at 2.33–2.36 Å, 1 Ca at 2.42 Å
O ×4 at 0.9945 0.8436 0.2988; neighbours 1 Ge at 1.76 Å, 2 Er at 2.34–2.38 Å, 1 Ca at 2.45 Å
O ×4 at 0.1931 0.6488 0.7006; neighbours 1 Ge at 1.74 Å, 1 Er at 2.29 Å, 2 Ca at 2.38–2.41 Å
Volume 279.1 Å³ per formula unit, formation energy -1655 kcal/mol

### CaEu2B2O7
Space group R3c (No. 161), 216 atoms in the conventional cell
Cell: a = 8.729 Å, c = 37.329 Å
Ca ×18 at 0.6579 0.6816 0.5295; neighbours 9 O at 2.30–2.94 Å
Eu ×18 at 0.9457 0.6128 0.5828; neighbours 8 O at 2.28–2.57 Å
Eu ×18 at 0.3314 0.3195 0.4749; neighbours 10 O at 2.23–3.15 Å
B ×6 at 0.3333 0.6667 0.5482; neighbours 3 O at 1.37 Å
B ×6 at 0.6667 0.3333 0.4508; neighbours 3 O at 1.37 Å
B ×6 at 0.6667 0.3333 0.5231; neighbours 3 O at 1.37 Å
B ×6 at 0.3333 0.6667 0.4773; neighbours 3 O at 1.38 Å
B ×6 at 0.3333 0.6667 0.6275; neighbours 3 O at 1.37 Å
B ×6 at 0.6667 0.3333 0.3673; neighbours 3 O at 1.38 Å
O ×18 at 0.9163 0.3324 0.5861; neighbours 3 Eu at 2.23–2.33 Å, 1 Ca at 2.30 Å
O ×18 at 0.3264 0.5068 0.5468; neighbours 1 B at 1.37 Å, 2 Eu at 2.28–3.15 Å, 2 Ca at 2.38–2.59 Å
O ×18 at 0.6901 0.5001 0.4525; neighbours 1 B at 1.37 Å, 3 Eu at 2.32–2.84 Å
O ×18 at 0.3429 0.5145 0.6288; neighbours 1 B at 1.37 Å, 3 Eu at 2.48–2.54 Å, 1 Ca at 2.94 Å
O ×18 at 0.6532 0.4845 0.3667; neighbours 1 B at 1.38 Å, 2 Ca at 2.49–2.52 Å, 2 Eu at 2.57–2.63 Å
O ×18 at 0.6486 0.1678 0.5234; neighbours 1 B at 1.37 Å, 2 Eu at 2.36–2.47 Å, 2 Ca at 2.52–2.85 Å
O ×18 at 0.3399 0.8277 0.4772; neighbours 1 B at 1.38 Å, 1 Ca at 2.40 Å, 3 Eu at 2.51–2.66 Å
Volume 136.8 Å³ per formula unit, formation energy -901 kcal/mol

### Li5Ca9B7O21F2
Space group P1 (No. 1), 44 atoms in the conventional cell
Cell: a = 3.541 Å, b = 12.806 Å, c = 12.857 Å, α = 60.15 °, β = 88.08 °, γ = 87.94 °
Li ×1 at 0.0295 0.9031 0.0488; neighbours 4 O at 1.87–2.06 Å
Li ×1 at 0.1104 0.0628 0.3639; neighbours 4 O at 1.93–2.10 Å
Li ×1 at 0.0335 0.3862 0.8876; neighbours 4 O at 1.93–2.07 Å
Li ×1 at 0.5603 0.5013 0.3989; neighbours 2 F at 1.83 Å, 2 O at 2.10–2.12 Å
Li ×1 at 0.0652 0.8340 0.7729; neighbours 2 F at 1.83–1.85 Å, 2 O at 2.07 Å
Ca ×1 at 0.0525 0.2462 0.6067; neighbours 6 O at 2.32–2.60 Å, 1 F at 2.53 Å
Ca ×1 at 0.0910 0.4802 0.2190; neighbours 6 O at 2.28–2.44 Å, 1 F at 2.58 Å
Ca ×1 at 0.5788 0.0059 0.5842; neighbours 6 O at 2.28–2.39 Å, 1 F at 2.58 Å
Ca ×1 at 0.5617 0.7410 0.9877; neighbours 6 O at 2.30–2.51 Å, 1 F at 2.51 Å
Ca ×1 at 0.0340 0.6373 0.4752; neighbours 6 O at 2.28–2.45 Å, 1 F at 2.63 Å
Ca ×1 at 0.5333 0.6161 0.7340; neighbours 6 O at 2.31–2.55 Å, 1 F at 2.57 Å
Ca ×1 at 0.6410 0.2703 0.1566; neighbours 7 O at 2.33–2.75 Å
Ca ×1 at 0.5291 0.1827 0.8842; neighbours 6 O at 2.35–2.50 Å
Ca ×1 at 0.5060 0.9067 0.2557; neighbours 7 O at 2.34–2.68 Å
B ×1 at 0.0524 0.9984 0.8145; neighbours 3 O at 1.37 Å
B ×1 at 0.0446 0.8344 0.5106; neighbours 3 O at 1.37–1.39 Å
B ×1 at 0.0780 0.5238 0.9823; neighbours 3 O at 1.36–1.39 Å
B ×1 at 0.5476 0.7036 0.2236; neighbours 3 O at 1.37 Å
B ×1 at 0.0597 0.1136 0.1017; neighbours 3 O at 1.37 Å
B ×1 at 0.5349 0.4142 0.6891; neighbours 3 O at 1.37 Å
B ×1 at 0.5947 0.2364 0.3905; neighbours 3 O at 1.37 Å
O ×1 at 0.6163 0.1386 0.3724; neighbours 1 B at 1.38 Å, 2 Li at 2.00–2.10 Å, 2 Ca at 2.39–2.43 Å
O ×1 at 0.5313 0.3968 0.8041; neighbours 1 B at 1.38 Å, 2 Li at 2.01–2.07 Å, 2 Ca at 2.40–2.49 Å
O ×1 at 0.5298 0.8165 0.1248; neighbours 1 B at 1.37 Å, 2 Li at 2.05 Å, 2 Ca at 2.39–2.47 Å
O ×1 at 0.5410 0.6888 0.3376; neighbours 1 B at 1.38 Å, 1 Li at 2.12 Å, 3 Ca at 2.35–2.44 Å
O ×1 at 0.5348 0.3140 0.6753; neighbours 1 B at 1.38 Å, 3 Ca at 2.33–2.36 Å
O ×1 at 0.5656 0.2173 0.5055; neighbours 1 B at 1.37 Å, 3 Ca at 2.32–2.37 Å
O ×1 at 0.5720 0.6033 0.2107; neighbours 1 B at 1.37 Å, 1 Li at 2.10 Å, 3 Ca at 2.33–2.51 Å
O ×1 at 0.6025 0.3494 0.2917; neighbours 1 B at 1.37 Å, 3 Ca at 2.28–2.41 Å
O ×1 at 0.5389 0.5289 0.5933; neighbours 1 B at 1.37 Å, 3 Ca at 2.28–2.55 Å
O ×1 at 0.1316 0.4068 0.0761; neighbours 1 B at 1.39 Å, 3 Ca at 2.33–2.44 Å
O ×1 at 0.0331 0.7175 0.6035; neighbours 1 B at 1.38 Å, 3 Ca at 2.33–2.35 Å
O ×1 at 0.0454 0.0936 0.8356; neighbours 1 B at 1.37 Å, 3 Ca at 2.35–2.60 Å
O ×1 at 0.0616 0.0191 0.6981; neighbours 1 B at 1.38 Å, 1 Li at 2.07 Å, 3 Ca at 2.35–2.54 Å
O ×1 at 0.1013 0.9278 0.5310; neighbours 1 B at 1.37 Å, 1 Li at 1.98 Å, 2 Ca at 2.28–2.31 Å
O ×1 at 0.0027 0.8557 0.3943; neighbours 1 B at 1.39 Å, 3 Ca at 2.34–2.45 Å
O ×1 at 0.0501 0.8800 0.9065; neighbours 1 B at 1.38 Å, 2 Li at 1.99–2.07 Å, 2 Ca at 2.35–2.36 Å
O ×1 at 0.0790 0.6158 0.0094; neighbours 1 B at 1.39 Å, 3 Ca at 2.30–2.37 Å
O ×1 at 0.9995 0.0017 0.1173; neighbours 1 B at 1.37 Å, 1 Li at 1.87 Å, 2 Ca at 2.34–2.40 Å
O ×1 at 0.9831 0.2152 0.9942; neighbours 1 B at 1.37 Å, 1 Li at 1.93 Å, 3 Ca at 2.35–2.75 Å
O ×1 at 0.1985 0.1236 0.1950; neighbours 1 B at 1.38 Å, 1 Li at 1.93 Å, 3 Ca at 2.34–2.68 Å
O ×1 at 0.0216 0.5465 0.8687; neighbours 1 B at 1.36 Å, 1 Li at 1.94 Å, 2 Ca at 2.31–2.33 Å
F ×1 at 0.0612 0.4586 0.4297; neighbours 2 Li at 1.83 Å, 3 Ca at 2.53–2.63 Å
F ×1 at 0.5674 0.7945 0.7717; neighbours 2 Li at 1.83–1.85 Å, 3 Ca at 2.51–2.58 Å
Volume 505.3 Å³ per formula unit, formation energy -3177 kcal/mol